Relaxed crystal structures (computed, ±1.2 kcal/mol per atom)

### CsPt2Se3
Space group R-3m (No. 166), 36 atoms in the conventional cell
Cell: a = 7.338 Å, c = 21.074 Å
Cs ×6 at 0.3333 0.6667 0.8661; neighbours 12 Se at 3.66–4.57 Å
Pt ×9 at 0.5000 0.5000 0.0000; neighbours 4 Se at 2.44 Å
Pt ×3 at 0.0000 0.0000 0.0000; neighbours 6 Se at 2.50 Å
Se ×18 at 0.5037 0.0075 0.7263; neighbours 3 Pt at 2.44–2.50 Å, 4 Cs at 3.66–4.57 Å
Volume 163.8 Å³ per formula unit, formation energy -97 kcal/mol

### Cs2Pt3USe6
Space group Fmmm (No. 69), 96 atoms in the conventional cell
Cell: a = 10.048 Å, b = 15.436 Å, c = 17.514 Å
Cs ×8 at 0.2500 0.2500 0.7500; neighbours 8 Se at 3.44 Å
Cs ×8 at 0.0000 0.8095 0.5000; neighbours 10 Se at 3.72–4.02 Å
U ×8 at 0.0000 0.0000 0.8326; neighbours 6 Se at 2.83–2.86 Å
Pt ×16 at 0.3338 0.0000 0.8389; neighbours 4 Se at 2.46–2.47 Å
Pt ×8 at 0.1668 0.0000 0.0000; neighbours 4 Se at 2.45 Å
Se ×32 at 0.1912 0.1106 0.9003; neighbours 2 Pt at 2.45–2.47 Å, 1 U at 2.83 Å, 3 Cs at 3.45–4.02 Å
Se ×16 at 0.0000 0.1083 0.6998; neighbours 2 Pt at 2.46 Å, 1 U at 2.86 Å, 3 Cs at 3.44–3.72 Å
Volume 339.6 Å³ per formula unit, formation energy -281 kcal/mol

### CsRb3
Space group P6_3/mmc (No. 194), 8 atoms in the conventional cell
Cell: a = 10.090 Å, c = 8.235 Å
Cs ×2 at 0.6667 0.3333 0.2500; neighbours 12 Rb at 5.05–5.07 Å
Rb ×6 at 0.3279 0.1640 0.7500; neighbours 8 Rb at 4.96–5.13 Å, 4 Cs at 5.05–5.07 Å
Volume 363.0 Å³ per formula unit, formation energy 0 kcal/mol
Same arrangement of atoms: Sm3Tm, SrYb3, AgZn3, Mn3Te

---

Relaxed crystal structure (±0.05 eV per atom)

CsRb3
Space group I4/mmm (No. 139), 8 atoms in the conventional cell
Cell: a = 7.148 Å, c = 14.236 Å
Cs ×2 at 0.0000 0.0000 0.0000; neighbours 12 Rb at 5.04 Å
Rb ×4 at 0.5000 0.0000 0.7500; neighbours 4 Cs at 5.04 Å, 8 Rb at 5.04 Å
Rb ×2 at 0.5000 0.5000 0.0000; neighbours 8 Rb at 5.04 Å, 4 Cs at 5.05 Å
Volume 363.6 Å³ per formula unit, formation energy 0.00 eV per formula unit
Same arrangement of atoms: NaCa3, ZnIn3, Ca3V, Tb3Ho